Crystal structures (computed, ±0.05 eV per atom)

Na2MnO2
Space group C2/c (No. 15), 20 atoms in the conventional cell
Cell: a = 10.080 Å, b = 5.582 Å, c = 5.678 Å, β = 120.13 °
Na ×8 at 0.1517 0.5910 0.2527
Mn ×4 at 0.5000 0.5364 0.2500
O ×8 at 0.0995 0.7837 0.5683
Volume 69.1 Å³ per formula unit, formation energy -8.54 eV per formula unit

---

CaTiH6O2F6
Space group P-3m1 (No. 164), 16 atoms in the conventional cell
Cell: a = 6.870 Å, c = 6.156 Å
Ca ×1 at 0.0000 0.0000 0.5000
Ti ×1 at 0.0000 0.0000 0.0000
H ×6 at 0.2511 0.5021 0.2637
O ×2 at 0.3333 0.6667 0.3062
F ×6 at 0.1319 0.8681 0.2354
Volume 251.6 Å³ per formula unit, formation energy -34.63 eV per formula unit